Crystal structures of Be3Ru (computed, ±7 meV/atom)

a) I4/mmm, 37.3 Å³ per formula unit, relative energy 0 meV/atom; a = 3.152 Å, c = 7.501 Å
   Be (0.000, 0.500, 0.250): 4 Be at 2.23 Å, 4 Ru at 2.45 Å
   Be (0.500, 0.500, 0.000): 4 Ru at 2.23 Å
   Ru (0.500, 0.500, 0.500): 12 Be at 2.23–2.45 Å, 4 Ru at 3.15 Å

b) P6_3/mmc, 37.0 Å³ per formula unit, relative energy 38 meV/atom; a = 4.767 Å, c = 3.766 Å
   Be (0.162, 0.323, 0.250): 6 Be at 2.31 Å, 4 Ru at 2.36–2.38 Å
   Ru (0.333, 0.667, 0.750): 12 Be at 2.36–2.38 Å, 6 Ru at 3.33 Å


Crystal structures of Be4CrAl

a) F-43m, 58.8 Å³ per formula unit, energy above the lowest 29 meV/atom; a = 6.174 Å
   Be (0.877, 0.123, 0.377): 6 Be at 2.15–2.21 Å, 3 Cr at 2.56 Å, 3 Al at 2.56 Å
   Al (0.000, 0.000, 0.000): 12 Be at 2.56 Å, 4 Cr at 2.67 Å
   Cr (0.750, 0.250, 0.750): 12 Be at 2.56 Å, 4 Al at 2.67 Å

b) P-3m1, 57.2 Å³ per formula unit, energy above the lowest 0 meV/atom; a = 4.334 Å, c = 7.035 Å
   Be (0.000, 0.000, 0.500): 6 Be at 2.21 Å, 6 Al at 2.56 Å
   Be (0.000, 0.000, 0.000): 6 Be at 2.12 Å, 6 Cr at 2.53 Å
   Be (0.832, 0.168, 0.242): 6 Be at 2.12–2.21 Å, 3 Cr at 2.42–2.54 Å, 3 Al at 2.51–2.67 Å
   Al (0.333, 0.667, 0.423): 12 Be at 2.51–2.67 Å, 1 Cr at 2.60 Å, 3 Al at 2.73 Å
   Cr (0.667, 0.333, 0.946): 12 Be at 2.42–2.54 Å, 1 Al at 2.60 Å, 3 Cr at 2.61 Å


Crystal structures of Be4N6O19

A) P3, 333.9 Å³ per formula unit, energy above the lowest 2 meV/atom; a = 13.469 Å, c = 6.375 Å
   Be: 4 O at 1.61–1.64 Å
   N: 3 O at 1.19–1.29 Å
   O: 0 to 4 Be at 1.61–1.64 Å, 0 to 1 N at 1.19–1.29 Å
B) Pa-3, 324.9 Å³ per formula unit, energy above the lowest 0 meV/atom; a = 13.750 Å
   Be: 4 O at 1.61–1.63 Å
   N: 3 O at 1.19–1.29 Å
   O: 0 to 4 Be at 1.61–1.63 Å, 0 to 1 N at 1.19–1.29 Å


Crystal structures of Be4Si2O9 (±2 kcal/mol)

a) Cmc2_1, 156.1 Å³ per formula unit, energy above the lowest 0.0 kcal/mol; a = 8.666 Å, b = 15.703 Å, c = 4.588 Å
   Be: 4 O at 1.61–1.64 Å
   Si: 4 O at 1.61–1.63 Å
   O: 0 to 2 Si at 1.61–1.63 Å, 0 to 2 Be at 1.61–1.64 Å
b) Cmc2_1, 135.6 Å³ per formula unit, energy above the lowest 28.4 kcal/mol; a = 8.294 Å, b = 14.223 Å, c = 4.596 Å
   Be: 4 O at 1.61–1.69 Å
   Si: 4 O at 1.60–1.64 Å
   O: 0 to 2 Si at 1.60–1.64 Å, 0 to 2 Be at 1.61–1.69 Å